Polymorphs of TiNi2Al (computed, ±7 meV/atom)

a) Fm-3m, 50.7 Å³ per formula unit, relative energy 0 meV/atom; a = 5.876 Å
   Ti (0.000, 0.000, 0.000): 8 Ni at 2.54 Å, 6 Al at 2.94 Å
   Al (0.000, 0.000, 0.500): 8 Ni at 2.54 Å, 6 Ti at 2.94 Å
   Ni (0.750, 0.250, 0.750): 4 Al at 2.54 Å, 4 Ti at 2.54 Å, 6 Ni at 2.94 Å
b) P4/mmm, 51.4 Å³ per formula unit, relative energy 111 meV/atom; a = 2.975 Å, c = 5.806 Å
   Ti (0.500, 0.500, 0.500): 8 Ni at 2.55 Å, 2 Al at 2.90 Å, 4 Ti at 2.98 Å
   Al (0.500, 0.500, 0.000): 8 Ni at 2.56 Å, 2 Ti at 2.90 Å, 4 Al at 2.98 Å
   Ni (0.000, 0.000, 0.251): 4 Ti at 2.55 Å, 4 Al at 2.56 Å, 6 Ni at 2.89–2.98 Å

* * *

Crystal structures (±0.05 eV/atom)

### Ti3Al
Space group Fm-3m (No. 225), 16 atoms in the conventional cell
Cell: a = 6.442 Å
Ti ×8 at 0.7500 0.2500 0.2500
Ti ×4 at 0.0000 0.0000 0.0000
Al ×4 at 0.0000 0.0000 0.5000
Volume 66.8 Å³ per formula unit, formation energy -0.138 eV/atom
Same arrangement of atoms: Rb3Th, V3Fe, Na3Pd, Na3Os

---

### GaTeO3F
Space group P2_1/c (No. 14), 24 atoms in the conventional cell
Cell: a = 5.061 Å, b = 4.984 Å, c = 12.518 Å, β = 105.64 °
Ga ×4 at 0.3921 0.2549 0.4299
Te ×4 at 0.1759 0.1914 0.1690
O ×4 at 0.3820 0.0665 0.0706
O ×4 at 0.0400 0.1217 0.8432
O ×4 at 0.5733 0.9251 0.7006
F ×4 at 0.2653 0.5633 0.9892
Volume 76.0 Å³ per formula unit, formation energy -1.895 eV/atom

---

### Pb3Nb3N5
Space group P-1 (No. 2), 22 atoms in the conventional cell
Cell: a = 6.219 Å, b = 7.788 Å, c = 9.113 Å, α = 104.32 °, β = 95.99 °, γ = 103.01 °
Nb ×2 at 0.9192 0.3024 0.9613
Nb ×2 at 0.6740 0.9968 0.6277
Nb ×2 at 0.1076 0.9270 0.7118
Pb ×2 at 0.7498 0.4625 0.5162
Pb ×2 at 0.5320 0.8043 0.8868
Pb ×2 at 0.5294 0.6376 0.2233
N ×2 at 0.9755 0.1377 0.7708
N ×2 at 0.8164 0.7993 0.5858
N ×2 at 0.7991 0.5200 0.9626
N ×2 at 0.3250 0.9252 0.5632
N ×2 at 0.1407 0.8136 0.8748
Volume 205.3 Å³ per formula unit, formation energy -0.214 eV/atom